Relaxed crystal structure (calculated, from a machine-learned potential, ±0.03 eV/atom)

### Na11N7O16
Space group P1 (No. 1), 34 atoms in the conventional cell
Cell: a = 4.611 Å, b = 6.206 Å, c = 17.658 Å, α = 87.05 °, β = 87.16 °, γ = 74.96 °
Na ×1 at 0.8913 0.9493 0.0183
Na ×1 at 0.5846 0.1076 0.2726
Na ×1 at 0.3530 0.0325 0.6458
Na ×1 at 0.1643 0.7380 0.2543
Na ×1 at 0.5263 0.5710 0.9537
Na ×1 at 0.3273 0.1402 0.1168
Na ×1 at 0.6776 0.3567 0.7074
Na ×1 at 0.0639 0.2829 0.4145
Na ×1 at 0.8239 0.4686 0.1932
Na ×1 at 0.3394 0.7109 0.5024
Na ×1 at 0.0956 0.4364 0.8282
N ×1 at 0.7727 0.8579 0.1490
N ×1 at 0.3979 0.9286 0.8612
N ×1 at 0.7075 0.0197 0.4927
N ×1 at 0.1239 0.6225 0.6724
N ×1 at 0.0965 0.4331 0.0136
N ×1 at 0.5512 0.5784 0.3467
N ×1 at 0.8925 0.7670 0.6979
O ×1 at 0.0997 0.1239 0.2340
O ×1 at 0.4254 0.0793 0.5064
O ×1 at 0.3108 0.0231 0.8030
O ×1 at 0.2888 0.0631 0.9211
O ×1 at 0.3995 0.9468 0.9907
O ×1 at 0.0889 0.0650 0.3158
O ×1 at 0.8771 0.9758 0.6738
O ×1 at 0.3495 0.4124 0.1915
O ×1 at 0.8182 0.8138 0.4976
O ×1 at 0.6009 0.4200 0.8365
O ×1 at 0.8913 0.3504 0.0394
O ×1 at 0.5094 0.4645 0.4061
O ×1 at 0.8126 0.5969 0.3361
O ×1 at 0.1511 0.4101 0.6945
O ×1 at 0.3417 0.6652 0.6305
O ×1 at 0.0213 0.5834 0.9615
Volume 487.1 Å³ per formula unit, formation energy -0.689 eV/atom

* * *

Relaxed crystal structure (±3 kJ/mol per atom)

### Na10Ga7NbSi6S6O48
Space group P1 (No. 1), 234 atoms in the conventional cell
Cell: a = 8.734 Å, b = 14.986 Å, c = 21.753 Å, α = 86.35 °, β = 89.16 °, γ = 89.36 °
Na: neighbours 5 to 8 O at 2.18–3.05 Å
Nb: neighbours 6 O at 1.84–2.18 Å
Ga: neighbours 4 to 6 O at 1.76–2.35 Å
Si: neighbours 4 O at 1.59–1.68 Å
S: neighbours 4 O at 1.43–1.52 Å
O: neighbours 0 to 1 Si at 1.59–1.68 Å, 0 to 1 Ga at 1.76–2.35 Å, 0 to 3 Na at 2.18–3.05 Å, 0 to 1 S at 1.43–1.52 Å, 0 to 1 Nb at 1.84–2.18 Å
Volume 947.0 Å³ per formula unit, formation energy -17108 kJ/mol